# Mixtures of solids and their lowest-energy products at 0 K (computed, machine-learned potential)

ZrO2 + MnO2: no products of lower energy found
HoBr3 + AuBr3: no products of lower energy found

---

AcI3 + Tl: no products of lower energy found

Rb2O + Np2O5 → NpO2 + Rb2NpO4
Formation energies (kJ/mol): Rb2O −324; Np2O5 −2175; NpO2 −1064; Rb2NpO4 −1816.
ΔE = 1×(−1064) + 1×(−1816) − 1×(−324) − 1×(−2175) = −381 ± 16 kJ/mol

5 Tc2O7 + 14 Ta → 10 Tc + 7 Ta2O5
Formation energies (kJ/mol): Tc2O7 −1059.4; Ta 0.0; Tc 0.0; Ta2O5 −2072.4.
ΔE = 10×(0.0) + 7×(−2072.4) − 5×(−1059.4) − 14×(0.0) ≈ −9210 ± 80 kJ/mol

Tb2O3 + TiO2 → Tb2TiO5
Formation energies (kJ/mol): Tb2O3 −1859.5; TiO2 −948.7; Tb2TiO5 −2873.1.
ΔE = 1×(−2873.1) − 1×(−1859.5) − 1×(−948.7) ≈ −65 ± 13 kJ/mol

3 CdI2 + 2 Ti → 3 Cd + 2 TiI3
Formation energies (kJ/mol): CdI2 −205.5; Ti 0.0; Cd 0.0; TiI3 −360.6.
ΔE = 3×(0.0) + 2×(−360.6) − 3×(−205.5) − 2×(0.0) ≈ −105 ± 20 kJ/mol

CeI3 + PbI2: no products of lower energy found

MoS2 + Ho2S3: no products of lower energy found

IrF3 + MoF6: no products of lower energy found

HoCl3 + Cd: no products of lower energy found

ZrO2 + SiO2 → ZrSiO4
Formation energies (kJ/mol): ZrO2 −1099.8; SiO2 −921.9; ZrSiO4 −2044.4.
ΔE = 1×(−2044.4) − 1×(−1099.8) − 1×(−921.9) ≈ −23 ± 10 kJ/mol

---

SbF3 + TcF4: no products of lower energy found
Sb2O3 + In2O3: no products of lower energy found
KBr + MgBr2: no products of lower energy found

---

YbCl3 + Co: no products of lower energy found

Pr2S3 + Pt: no products of lower energy found

Pr2Te3 + Dy2Te3: no products of lower energy found

CrCl3 + Ag: no products of lower energy found

TbCl3 + OsCl4: no products of lower energy found

AuF3 + 3 Cs ⟶ Au + 3 CsF
Formation energies (eV): AuF3 -3.837; Cs 0.000; Au 0.000; CsF -5.755.
ΔE = 1×(0.000) + 3×(-5.755) − 1×(-3.837) − 3×(0.000) ≈ -13.43 ± 0.14 eV

Lu2Se3 + Al2Se3: no products of lower energy found

TmI3 + Co: no products of lower energy found

---

NaCl + Pm: no products of lower energy found

Ga2O3 + 3 Be -> 2 Ga + 3 BeO
Formation energies (kcal/mol): Ga2O3 -263; Be 0; Ga 0; BeO -146.
ΔE = 2×(0) + 3×(-146) − 1×(-263) − 3×(0) = -175 ± 4 kcal/mol

ZrO2 + Pb: no products of lower energy found

---

6 In2Te3 + 16 Cu → Cu7In3 + 9 CuInTe2   -267 ± 150 kJ/mol
Np2Se5 + PtSe2: no products of lower energy found